# Relaxed crystal structures (computed, from a machine-learned potential, ±0.05 eV/atom)

### Na3HfNbSi3O12
Space group Cc (No. 9), 80 atoms in the conventional cell
Cell: a = 15.586 Å, b = 9.026 Å, c = 8.950 Å, β = 124.97 °
Na ×4 at 0.2549 0.7284 0.9971
Na ×4 at 0.9978 0.6131 0.7466
Na ×4 at 0.6783 0.4369 0.2393
Hf ×4 at 0.1041 0.7482 0.5677
Nb ×4 at 0.8957 0.7543 0.9392
Si ×4 at 0.9994 0.9563 0.7624
Si ×4 at 0.8553 0.3965 0.7602
Si ×4 at 0.1441 0.3918 0.7414
O ×4 at 0.1524 0.5684 0.7445
O ×4 at 0.8492 0.5778 0.7617
O ×4 at 0.9405 0.0759 0.5896
O ×4 at 0.5657 0.5502 0.9461
O ×4 at 0.7543 0.3317 0.7429
O ×4 at 0.2440 0.3079 0.7660
O ×4 at 0.8632 0.3578 0.5867
O ×4 at 0.1324 0.3446 0.9010
O ×4 at 0.9582 0.3380 0.9457
O ×4 at 0.0386 0.3263 0.5519
O ×4 at 0.0804 0.8515 0.7549
O ×4 at 0.9116 0.8534 0.7550
Volume 257.9 Å³ per formula unit, formation energy -3.013 eV/atom

### Hf5ZrTe8
Space group P1 (No. 1), 56 atoms in the conventional cell
Cell: a = 10.869 Å, b = 10.875 Å, c = 15.539 Å, α = 90.00 °, β = 90.00 °, γ = 119.95 °
Hf ×1 at 0.8772 0.3679 0.0618
Hf ×1 at 0.8752 0.3655 0.5625
Hf ×1 at 0.8772 0.3682 0.8132
Hf ×1 at 0.4905 0.1230 0.3117
Hf ×1 at 0.4902 0.1221 0.0623
Hf ×1 at 0.4904 0.1230 0.8119
Hf ×1 at 0.6324 0.5088 0.0613
Hf ×1 at 0.6337 0.5097 0.3125
Hf ×1 at 0.6320 0.5088 0.5629
Hf ×1 at 0.6318 0.5091 0.8133
Hf ×1 at 0.3674 0.4912 0.1868
Hf ×1 at 0.3671 0.4909 0.6875
Hf ×1 at 0.3681 0.4909 0.9373
Hf ×1 at 0.5100 0.8759 0.4377
Hf ×1 at 0.5094 0.8779 0.6880
Hf ×1 at 0.5094 0.8772 0.9380
Hf ×1 at 0.1230 0.6321 0.4371
Hf ×1 at 0.1233 0.6334 0.1873
Hf ×1 at 0.1226 0.6320 0.6891
Hf ×1 at 0.1229 0.6321 0.9365
Zr ×1 at 0.8767 0.3683 0.3125
Zr ×1 at 0.4909 0.1224 0.5640
Zr ×1 at 0.3682 0.4915 0.4383
Zr ×1 at 0.5087 0.8767 0.1864
Te ×1 at 0.7158 0.0570 0.0616
Te ×1 at 0.7136 0.0549 0.3129
Te ×1 at 0.7158 0.0531 0.5628
Te ×1 at 0.7146 0.0554 0.8128
Te ×1 at 0.9449 0.6592 0.0619
Te ×1 at 0.9462 0.6620 0.3124
Te ×1 at 0.9449 0.6578 0.5628
Te ×1 at 0.9437 0.6592 0.8129
Te ×1 at 0.6662 0.3333 0.1866
Te ×1 at 0.6654 0.3328 0.4377
Te ×1 at 0.6673 0.3344 0.6884
Te ×1 at 0.6659 0.3323 0.9373
Te ×1 at 0.6593 0.7126 0.1869
Te ×1 at 0.6623 0.7152 0.4377
Te ×1 at 0.6587 0.7138 0.6879
Te ×1 at 0.6595 0.7150 0.9376
Te ×1 at 0.3409 0.2858 0.0621
Te ×1 at 0.3422 0.2863 0.3118
Te ×1 at 0.3411 0.2858 0.5638
Te ×1 at 0.3404 0.2857 0.8124
Te ×1 at 0.3323 0.6660 0.0616
Te ×1 at 0.3332 0.6666 0.3122
Te ×1 at 0.3342 0.6672 0.8128
Te ×1 at 0.3326 0.6675 0.5634
Te ×1 at 0.0565 0.3421 0.1866
Te ×1 at 0.0551 0.3413 0.4384
Te ×1 at 0.0545 0.3406 0.6878
Te ×1 at 0.0557 0.3409 0.9373
Te ×1 at 0.2840 0.9461 0.1871
Te ×1 at 0.2861 0.9438 0.4369
Te ×1 at 0.2836 0.9427 0.6888
Te ×1 at 0.2854 0.9449 0.9372
Volume 397.9 Å³ per formula unit, formation energy -0.948 eV/atom

### HgPbP14
Space group Pnma (No. 62), 64 atoms in the conventional cell
Cell: a = 12.748 Å, b = 9.831 Å, c = 10.695 Å
Hg ×4 at 0.6857 0.2500 0.5072
P ×8 at 0.3201 0.9232 0.1661
P ×8 at 0.8601 0.5456 0.1375
P ×4 at 0.9696 0.7500 0.8406
P ×8 at 0.9703 0.0764 0.8495
P ×4 at 0.9427 0.2500 0.7215
P ×8 at 0.9320 0.5833 0.7108
P ×4 at 0.5848 0.2500 0.9012
P ×8 at 0.5751 0.5796 0.9176
P ×4 at 0.6703 0.7500 0.8492
Pb ×4 at 0.6779 0.7500 0.5905
Volume 335.1 Å³ per formula unit, formation energy -0.030 eV/atom

* * *

# Relaxed crystal structure (±0.03 eV per atom)

Ba3TiTa4O15
Space group P-42_1m (No. 113), 46 atoms in the conventional cell
Cell: a = 12.527 Å, c = 3.957 Å
Ba ×4 at 0.6677 0.1677 0.5093; neighbours 15 O at 2.79–3.49 Å
Ba ×2 at 0.5000 0.5000 0.5000; neighbours 12 O at 2.77 Å
Ta ×8 at 0.5732 0.7171 0.9966; neighbours 6 O at 1.88–2.07 Å
Ti ×2 at 0.5000 0.0000 0.0563; neighbours 6 O at 1.73–2.23 Å
O ×8 at 0.8446 0.5064 0.0010; neighbours 1 Ta at 1.88 Å, 1 Ti at 1.96 Å, 2 Ba at 2.80–2.86 Å
O ×4 at 0.7803 0.2803 0.0014; neighbours 2 Ta at 2.00 Å, 2 Ba at 2.79–2.83 Å
O ×8 at 0.5804 0.7062 0.4990; neighbours 2 Ta at 1.98–1.99 Å, 3 Ba at 2.77–3.49 Å
O ×8 at 0.6413 0.5664 0.0012; neighbours 2 Ta at 1.99–2.07 Å, 4 Ba at 2.78–3.38 Å
O ×2 at 0.5000 0.0000 0.4926; neighbours 2 Ti at 1.73–2.23 Å, 2 Ba at 2.97 Å
Volume 310.5 Å³ per formula unit, formation energy -76.43 eV per formula unit